Crystal structures (calculated, machine-learned potential, ±0.05 eV/atom)

### Pm2PdSn
Space group Fm-3m (No. 225), 16 atoms in the conventional cell
Cell: a = 7.374 Å
Pm ×8 at 0.2500 0.2500 0.2500; neighbours 4 Pd at 3.19 Å, 4 Sn at 3.19 Å, 6 Pm at 3.69 Å
Sn ×4 at 0.5000 0.5000 0.0000; neighbours 8 Pm at 3.19 Å
Pd ×4 at 0.5000 0.0000 0.0000; neighbours 8 Pm at 3.19 Å
Volume 100.2 Å³ per formula unit, formation energy -0.787 eV/atom
Same arrangement of atoms: Gd2AgTl, BeSc2Ru, Ca2AgCd, Tm2HgIn

### Co3H4P2O10
Space group P2_1/c (No. 14), 38 atoms in the conventional cell
Cell: a = 7.492 Å, b = 7.480 Å, c = 7.383 Å, β = 118.15 °
Co ×2 at 0.5000 0.0000 0.5000; neighbours 6 O at 2.08–2.10 Å
Co ×4 at 0.7567 0.2745 0.4824; neighbours 6 O at 2.02–2.22 Å
P ×4 at 0.2651 0.3830 0.2638; neighbours 4 O at 1.51–1.60 Å
H ×4 at 0.1333 0.1720 0.0305; neighbours 1 O at 1.00 Å
H ×4 at 0.8721 0.4463 0.2661; neighbours 1 O at 0.97 Å
O ×4 at 0.3164 0.5148 0.1402; neighbours 1 P at 1.51 Å, 2 Co at 2.08–2.10 Å
O ×4 at 0.1726 0.4728 0.3849; neighbours 1 P at 1.52 Å, 1 Co at 2.08 Å
O ×4 at 0.4448 0.2655 0.3946; neighbours 1 P at 1.51 Å, 2 Co at 2.10 Å
O ×4 at 0.0887 0.2536 0.1084; neighbours 1 H at 1.00 Å, 1 P at 1.60 Å, 1 Co at 2.22 Å
O ×4 at 0.7547 0.3703 0.2249; neighbours 1 H at 0.97 Å, 3 Co at 2.02–2.10 Å
Volume 182.4 Å³ per formula unit, formation energy -1.777 eV/atom

### MgIn2O4
Space group Fd-3m (No. 227), 56 atoms in the conventional cell, origin choice 2
Cell: a = 8.892 Å
Mg ×8 at 0.6250 0.6250 0.1250; neighbours 4 O at 2.02 Å
In ×16 at 0.5000 0.7500 0.7500; neighbours 6 O at 2.17 Å
O ×32 at 0.2436 0.7436 0.2436; neighbours 1 Mg at 2.02 Å, 3 In at 2.17 Å
Volume 87.9 Å³ per formula unit, formation energy -2.227 eV/atom
Same arrangement of atoms: Ni2FeS4, MgTm2Se4, CaGd2O4, MgV2O4

ErNiGa
Space group Pnma (No. 62), 12 atoms in the conventional cell
Cell: a = 6.727 Å, b = 4.236 Å, c = 7.280 Å
Er ×4 at 0.4823 0.7500 0.6946; neighbours 6 Ni at 2.80–3.33 Å, 6 Ga at 2.97–3.09 Å, 6 Er at 3.46–4.24 Å
Ga ×4 at 0.8265 0.7500 0.4242; neighbours 4 Ni at 2.49–2.61 Å, 6 Er at 2.97–3.09 Å
Ni ×4 at 0.7136 0.7500 0.0988; neighbours 4 Ga at 2.49–2.61 Å, 6 Er at 2.80–3.33 Å
Volume 51.9 Å³ per formula unit, formation energy -0.711 eV/atom

---

Ti2MnGe
Space group F-43m (No. 216), 16 atoms in the conventional cell
Cell: a = 6.106 Å
Ti ×4 at 0.2500 0.7500 0.2500; neighbours 4 Ge at 2.64 Å, 4 Ti at 2.64 Å, 6 Mn at 3.05 Å
Ti ×4 at 0.5000 0.5000 0.5000; neighbours 4 Mn at 2.64 Å, 4 Ti at 2.64 Å, 6 Ge at 3.05 Å
Mn ×4 at 0.2500 0.7500 0.7500; neighbours 10 Ti at 2.64–3.05 Å, 4 Ge at 2.64 Å
Ge ×4 at 0.0000 0.0000 0.0000; neighbours 10 Ti at 2.64–3.05 Å, 4 Mn at 2.64 Å
Volume 56.9 Å³ per formula unit, formation energy -0.283 eV/atom
Same arrangement of atoms: Li2AuSn, Fe2CoGa, Li2AgSn, CaTa2Tl

---

Tm12Mn5C15
Space group P-62m (No. 189), 32 atoms in the conventional cell
Cell: a = 10.311 Å, c = 4.922 Å
Tm ×3 at 0.0000 0.2058 0.0000; neighbours 4 C at 2.46 Å, 6 Mn at 3.11–4.25 Å, 9 Tm at 3.38–3.86 Å
Tm ×6 at 0.4554 0.1865 0.5000; neighbours 6 C at 2.30–2.79 Å, 4 Mn at 2.97–4.22 Å, 9 Tm at 3.33–3.65 Å
Tm ×3 at 0.0000 0.5676 0.0000; neighbours 8 C at 2.48–2.69 Å, 4 Mn at 3.06–3.80 Å, 11 Tm at 3.63–3.86 Å
Mn ×3 at 0.0000 0.8483 0.5000; neighbours 3 C at 1.81–1.92 Å, 2 Mn at 2.71 Å, 10 Tm at 2.97–4.22 Å
Mn ×2 at 0.6667 0.3333 0.0000; neighbours 3 C at 1.79 Å, 12 Tm at 3.06–4.25 Å
C ×3 at 0.0000 0.6725 0.5000; neighbours 1 C at 1.35 Å, 1 Mn at 1.81 Å, 4 Tm at 2.40–2.69 Å
C ×3 at 0.0000 0.2080 0.5000; neighbours 2 Mn at 1.92 Å, 4 Tm at 2.30–2.46 Å
C ×3 at 0.0000 0.5416 0.5000; neighbours 1 C at 1.35 Å, 6 Tm at 2.48–2.79 Å
C ×6 at 0.4725 0.1941 0.0000; neighbours 1 Mn at 1.79 Å, 5 Tm at 2.46–2.69 Å
Volume 453.2 Å³ per formula unit, formation energy -0.461 eV/atom

---

VMoO5
Space group P4/n (No. 85), 14 atoms in the conventional cell, origin choice 2
Cell: a = 6.592 Å, c = 4.182 Å
V ×2 at 0.2500 0.2500 0.8413; neighbours 6 O at 1.60–2.58 Å
Mo ×2 at 0.2500 0.7500 0.5000; neighbours 4 O at 1.76 Å
O ×8 at 0.1993 0.9630 0.7410; neighbours 1 Mo at 1.76 Å, 1 V at 1.97 Å
O ×2 at 0.2500 0.2500 0.2247; neighbours 2 V at 1.60–2.58 Å
Volume 90.9 Å³ per formula unit, formation energy -2.187 eV/atom
Same arrangement of atoms: NbPO5